Crystal structures (computed, ±0.05 eV/atom)

MgW2O4
Space group Cm (No. 8), 112 atoms in the conventional cell
Cell: a = 10.934 Å, b = 5.931 Å, c = 20.198 Å, β = 103.46 °
Mg ×2; neighbours 4 O at 1.91–1.97 Å
Mg ×2; neighbours 6 O at 1.95–2.04 Å
Mg ×2; neighbours 4 O at 1.92–1.98 Å
Mg ×2; neighbours 6 O at 1.99–2.09 Å
Mg ×2; neighbours 6 O at 1.97–2.11 Å
Mg ×2; neighbours 6 O at 1.95–2.28 Å
Mg ×2; neighbours 6 O at 2.07–2.22 Å
Mg ×2; neighbours 6 O at 2.02–2.09 Å
W ×4; neighbours 6 O at 2.07–2.14 Å, 3 W at 2.51–2.74 Å
W ×2; neighbours 6 O at 2.04–2.20 Å, 2 W at 2.51 Å
W ×2; neighbours 4 O at 1.93–2.67 Å, 1 W at 2.30 Å
W ×4; neighbours 6 O at 2.04–2.15 Å, 2 W at 2.51–2.57 Å
W ×2; neighbours 3 O at 1.92–2.00 Å, 2 W at 2.74 Å
W ×2; neighbours 3 O at 1.93–2.05 Å, 1 W at 2.30 Å
W ×4; neighbours 6 O at 2.09–2.22 Å, 2 W at 2.54–2.82 Å
W ×2; neighbours 4 O at 1.92–2.56 Å, 2 W at 2.82 Å
W ×4; neighbours 6 O at 2.05–2.25 Å, 1 W at 2.52 Å
W ×2; neighbours 4 O at 1.94–2.76 Å, 1 W at 2.30 Å
W ×2; neighbours 6 O at 2.00–2.14 Å, 2 W at 2.51 Å
W ×2; neighbours 4 O at 1.98–2.50 Å, 1 W at 2.30 Å
O ×4; neighbours 2 Mg at 1.91–2.03 Å, 2 W at 2.00–2.08 Å
O ×2; neighbours 2 Mg at 1.92–1.95 Å, 2 W at 2.10 Å
O ×2; neighbours 1 Mg at 1.95 Å, 3 W at 2.05–2.13 Å
O ×2; neighbours 3 W at 2.04–2.07 Å
O ×4; neighbours 2 Mg at 1.96–1.99 Å, 2 W at 2.04–2.10 Å
O ×4; neighbours 3 W at 1.92–2.20 Å, 1 Mg at 1.97 Å
O ×2; neighbours 1 Mg at 2.03 Å, 3 W at 2.04–2.67 Å
O ×2; neighbours 1 Mg at 2.04 Å, 3 W at 2.14–2.50 Å
O ×2; neighbours 1 Mg at 1.98 Å, 3 W at 2.06–2.07 Å
O ×4; neighbours 2 W at 1.93–2.10 Å, 2 Mg at 1.95–2.05 Å
O ×2; neighbours 1 Mg at 2.06 Å, 3 W at 2.15–2.56 Å
O ×4; neighbours 2 W at 1.95–2.13 Å, 2 Mg at 2.03–2.09 Å
O ×2; neighbours 1 Mg at 1.97 Å, 2 W at 2.11 Å
O ×2; neighbours 3 W at 2.00–2.14 Å, 1 Mg at 2.04 Å
O ×2; neighbours 3 W at 2.03–2.22 Å, 1 Mg at 2.28 Å
O ×2; neighbours 3 W at 1.98–2.18 Å, 1 Mg at 2.08 Å
O ×4; neighbours 2 W at 1.93–2.14 Å, 2 Mg at 2.02–2.07 Å
O ×4; neighbours 2 W at 1.94–2.18 Å, 2 Mg at 2.04–2.11 Å
O ×2; neighbours 2 Mg at 1.97–2.08 Å, 2 W at 2.16 Å
O ×2; neighbours 3 W at 1.92–2.09 Å, 1 Mg at 1.98 Å
O ×2; neighbours 3 W at 2.05–2.25 Å, 1 Mg at 2.09 Å
O ×2; neighbours 4 W at 2.00–2.14 Å
O ×4; neighbours 3 W at 1.98–2.18 Å, 1 Mg at 2.22 Å
O ×2; neighbours 3 W at 2.05–2.76 Å, 1 Mg at 2.07 Å
Volume 79.6 Å³ per formula unit, formation energy -1.860 eV/atom

Tc4Si7
Space group P-4c2 (No. 116), 44 atoms in the conventional cell
Cell: a = 5.727 Å, c = 18.047 Å
Si ×8; neighbours 5 Tc at 2.41–2.81 Å, 1 Si at 2.55 Å
Si ×8; neighbours 5 Tc at 2.40–2.74 Å, 3 Si at 2.48–2.63 Å
Si ×4; neighbours 5 Tc at 2.39–2.76 Å, 3 Si at 2.48–2.58 Å
Si ×8; neighbours 5 Tc at 2.42–3.15 Å
Tc ×2; neighbours 8 Si at 2.49 Å, 4 Tc at 3.09 Å
Tc ×4; neighbours 8 Si at 2.45–2.58 Å, 4 Tc at 3.09 Å
Tc ×4; neighbours 8 Si at 2.41–2.68 Å, 4 Tc at 3.07–3.10 Å
Tc ×4; neighbours 10 Si at 2.39–3.15 Å, 4 Tc at 3.05–3.07 Å
Tc ×2; neighbours 10 Si at 2.40–2.81 Å, 4 Tc at 3.05 Å
Volume 148.0 Å³ per formula unit, formation energy -0.547 eV/atom

RbMg6Ti
Space group P-6m2 (No. 187), 8 atoms in the conventional cell
Cell: a = 6.669 Å, c = 5.220 Å
Rb ×1; neighbours 12 Mg at 3.32 Å, 6 Ti at 4.65 Å, 2 Rb at 5.22 Å
Mg ×3; neighbours 6 Mg at 3.10–3.25 Å, 2 Rb at 3.32 Å, 2 Ti at 3.34 Å
Mg ×3; neighbours 6 Mg at 3.13–3.25 Å, 2 Ti at 3.18 Å, 2 Rb at 3.34 Å
Ti ×1; neighbours 12 Mg at 3.18–3.34 Å, 6 Rb at 4.65 Å
Volume 201.1 Å³ per formula unit, formation energy 0.323 eV/atom